Isostructural Sc2ZnZ, Z = Ga, In and Tl, Fm-3m (No. 225) (calculated, ±5 kJ/mol per atom)

- Sc2ZnGa: a 6.656 Å, Z–Sc distance 2.88 Å, formation energy −206 kJ/mol
- Sc2ZnIn: a 6.868 Å, Z–Sc distance 2.97 Å, formation energy −167 kJ/mol
- Sc2ZnTl: a 6.906 Å, Z–Sc distance 2.99 Å, formation energy −145 kJ/mol

* * *

Isostructural Sc3AC, A = Al, In and Tl, Pm-3m (No. 221) (±0.05 eV/atom)

compound: Sc3AlC, Sc3InC, Sc3TlC
a (Å): 4.489, 4.522, 4.511
volume per formula unit (Å³): 90.5, 92.4, 91.8
formation energy from the elements (eV/atom): -0.688, -0.795, -0.792

* * *

Isostructural ScAu2A, A = Zn, Cd and Hg, Fm-3m (No. 225) (±1.2 kcal/mol per atom)

| compound | a (Å) | volume per formula unit (Å³) | A–Au distance (Å) | energy of formation (kcal/mol) |
| --- | --- | --- | --- | --- |
| ScAu2Zn | 6.479 | 68.0 | 2.81 | -56 |
| ScAu2Cd | 6.631 | 72.9 | 2.87 | -55 |
| ScAu2Hg | 6.636 | 73.1 | 2.87 | -50 |

* * *

Isostructural ScR2Ga, R = Ni, Pd and Pt, Fm-3m (No. 225) (±5 kJ/mol per atom)

{"compound": "ScNi2Ga", "a (Å)": "6.012", "energy of formation (kJ/mol)": "-237"}
{"compound": "ScPd2Ga", "a (Å)": "6.298", "energy of formation (kJ/mol)": "-362"}
{"compound": "ScPt2Ga", "a (Å)": "6.321", "energy of formation (kJ/mol)": "-373"}